## Crystal structures (computed, from a machine-learned potential, ±0.7 kcal/mol per atom)

Ba3SrNd2Ir2O12
Space group P1 (No. 1), 20 atoms in the conventional cell
Cell: a = 5.951 Å, b = 5.955 Å, c = 8.377 Å, α = 89.86 °, β = 89.66 °, γ = 89.43 °
Ba ×1 at 0.2534 0.7497 0.5003; neighbours 12 O at 2.73–3.21 Å
Ba ×1 at 0.7489 0.2489 0.9996; neighbours 12 O at 2.77–3.28 Å
Ba ×1 at 0.7548 0.2554 0.5004; neighbours 12 O at 2.79–3.40 Å
Sr ×1 at 0.2371 0.7469 0.9990; neighbours 12 O at 2.64–3.32 Å
Nd ×1 at 0.7474 0.7522 0.7511; neighbours 6 O at 2.26–2.29 Å
Nd ×1 at 0.2526 0.2477 0.2487; neighbours 6 O at 2.26–2.29 Å
Ir ×1 at 0.7517 0.7482 0.2475; neighbours 6 O at 1.95–1.97 Å
Ir ×1 at 0.2486 0.2518 0.7526; neighbours 6 O at 1.96 Å
O ×1 at 0.2770 0.2118 0.5202; neighbours 1 Ir at 1.97 Å, 1 Nd at 2.29 Å, 4 Ba at 2.76–3.21 Å
O ×1 at 0.7939 0.7115 0.0176; neighbours 1 Ir at 1.95 Å, 1 Nd at 2.26 Å, 2 Sr at 2.65–3.32 Å, 2 Ba at 2.77–3.21 Å
O ×1 at 0.9704 0.9943 0.2413; neighbours 1 Ir at 1.97 Å, 1 Nd at 2.27 Å, 3 Ba at 2.85–3.11 Å, 1 Sr at 2.96 Å
O ×1 at 0.4837 0.4816 0.7462; neighbours 1 Ir at 1.97 Å, 1 Nd at 2.26 Å, 3 Ba at 2.93–2.98 Å, 1 Sr at 3.01 Å
O ×1 at 0.7206 0.7868 0.4797; neighbours 1 Ir at 1.97 Å, 1 Nd at 2.29 Å, 4 Ba at 2.80–3.18 Å
O ×1 at 0.2214 0.3043 0.9824; neighbours 1 Ir at 1.96 Å, 1 Nd at 2.26 Å, 2 Sr at 2.64–3.32 Å, 2 Ba at 2.84–3.16 Å
O ×1 at 0.0147 0.0203 0.7610; neighbours 1 Ir at 1.97 Å, 1 Nd at 2.27 Å, 3 Ba at 2.88–3.05 Å, 1 Sr at 2.89 Å
O ×1 at 0.5350 0.5008 0.2538; neighbours 1 Ir at 1.97 Å, 1 Nd at 2.27 Å, 3 Ba at 2.84–3.03 Å, 1 Sr at 3.13 Å
O ×1 at 0.0199 0.4852 0.7177; neighbours 1 Ir at 1.96 Å, 1 Nd at 2.28 Å, 3 Ba at 2.78–3.18 Å, 1 Sr at 3.12 Å
O ×1 at 0.5001 0.9574 0.2088; neighbours 1 Ir at 1.97 Å, 1 Nd at 2.28 Å, 1 Sr at 2.68 Å, 3 Ba at 2.88–3.40 Å
O ×1 at 0.9980 0.5323 0.2815; neighbours 1 Ir at 1.96 Å, 1 Nd at 2.28 Å, 3 Ba at 2.73–3.28 Å, 1 Sr at 3.04 Å
O ×1 at 0.4710 0.0129 0.7907; neighbours 1 Ir at 1.96 Å, 1 Nd at 2.27 Å, 1 Sr at 2.74 Å, 3 Ba at 2.80–3.29 Å
Volume 296.8 Å³ per formula unit, formation energy -1182 kcal/mol

Cu6Hg3As4S12
Space group R3 (No. 146), 75 atoms in the conventional cell
Cell: a = 13.699 Å, c = 9.293 Å
Cu ×9 at 0.3723 0.2631 0.3592; neighbours 4 S at 2.30–2.32 Å
Cu ×9 at 0.1000 0.9504 0.3710; neighbours 4 S at 2.26–2.42 Å
Hg ×9 at 0.1092 0.3624 0.6893; neighbours 4 S at 2.52–2.56 Å
As ×9 at 0.1682 0.1141 0.6871; neighbours 3 S at 2.25–2.30 Å
As ×3 at 0.0000 0.0000 0.0025; neighbours 3 S at 2.27 Å
S ×9 at 0.1964 0.1316 0.4482; neighbours 1 As at 2.25 Å, 3 Cu at 2.26–2.32 Å
S ×9 at 0.7201 0.4970 0.4551; neighbours 1 As at 2.27 Å, 2 Cu at 2.30–2.32 Å, 1 Hg at 2.53 Å
S ×9 at 0.2366 0.8906 0.4146; neighbours 1 As at 2.29 Å, 1 Cu at 2.42 Å, 2 Hg at 2.55 Å
S ×9 at 0.5699 0.9589 0.4455; neighbours 1 As at 2.30 Å, 2 Cu at 2.30–2.32 Å, 1 Hg at 2.52 Å
Volume 503.4 Å³ per formula unit, formation energy -169 kcal/mol